Relaxed crystal structures (computed, ±5 kJ/mol per atom)

### Zn3W2Si4O14
Space group Cc (No. 9), 92 atoms in the conventional cell
Cell: a = 16.335 Å, b = 7.837 Å, c = 10.224 Å, β = 121.46 °
Zn ×4 at 0.8577 0.2040 0.1285
Zn ×4 at 0.1408 0.2261 0.3678
Zn ×4 at 0.9972 0.5589 0.7402
Si ×4 at 0.1736 0.2999 0.6939
Si ×4 at 0.6379 0.8333 0.0808
Si ×4 at 0.3190 0.8139 0.8049
Si ×4 at 0.3617 0.1851 0.9218
W ×4 at 0.0016 0.1519 0.7674
W ×4 at 0.0033 0.0118 0.9821
O ×4 at 0.9111 0.1746 0.3627
O ×4 at 0.0932 0.0150 0.4084
O ×4 at 0.9242 0.6551 0.1049
O ×4 at 0.9131 0.8010 0.3488
O ×4 at 0.2422 0.7451 0.6345
O ×4 at 0.5847 0.3317 0.1539
O ×4 at 0.7565 0.2412 0.3696
O ×4 at 0.8517 0.4869 0.3227
O ×4 at 0.9322 0.9872 0.6062
O ×4 at 0.2782 0.7771 0.9131
O ×4 at 0.1360 0.4983 0.6733
O ×4 at 0.2187 0.2862 0.5887
O ×4 at 0.0786 0.3547 0.8964
O ×4 at 0.5867 0.6882 0.1294
Volume 279.1 Å³ per formula unit, formation energy -5265 kJ/mol

### ZrF4
Space group P1 (No. 1), 5 atoms in the conventional cell
Cell: a = 3.444 Å, b = 3.928 Å, c = 12.793 Å, α = 91.19 °, β = 91.66 °, γ = 90.00 °
Zr ×1 at 0.8991 0.0195 0.4921
F ×1 at 0.3888 0.9673 0.3958
F ×1 at 0.8928 0.5147 0.4331
F ×1 at 0.4068 0.2264 0.5630
F ×1 at 0.9125 0.7720 0.6159
Volume 173.0 Å³ per formula unit, formation energy -1829 kJ/mol

### SrLa3Mn4O12
Space group P2 (No. 3), 20 atoms in the conventional cell
Cell: a = 5.442 Å, b = 5.495 Å, c = 7.728 Å, β = 90.73 °
Sr ×1 at 0.5000 0.9973 0.5000
La ×1 at 0.0000 0.5027 0.0000
La ×1 at 0.5000 0.0002 0.0000
La ×1 at 0.0000 0.5002 0.5000
Mn ×2 at 0.0003 0.9999 0.7488
Mn ×2 at 0.5000 0.5002 0.2513
O ×2 at 0.2262 0.2742 0.7772
O ×2 at 0.7311 0.7687 0.2677
O ×1 at 0.0000 0.9519 0.0000
O ×1 at 0.5000 0.4573 0.5000
O ×2 at 0.7294 0.2295 0.7818
O ×2 at 0.2215 0.7211 0.2707
O ×1 at 0.0000 0.0524 0.5000
O ×1 at 0.5000 0.5510 0.0000
Volume 231.0 Å³ per formula unit, formation energy -5609 kJ/mol

### K5AuP2
Space group P6_3/mmc (No. 194), 16 atoms in the conventional cell
Cell: a = 5.595 Å, c = 18.627 Å
K ×4 at 0.0000 0.0000 0.8540
K ×2 at 0.3333 0.6667 0.7500
K ×4 at 0.3333 0.6667 0.5492
P ×4 at 0.3333 0.6667 0.1220
Au ×2 at 0.6667 0.3333 0.7500
Volume 252.5 Å³ per formula unit, formation energy -318 kJ/mol
Same arrangement of atoms: K5AuAs2

Relaxed crystal structures (±0.05 eV per atom)

CaH16O10
Space group P1 (No. 1), 54 atoms in the conventional cell
Cell: a = 6.067 Å, b = 6.087 Å, c = 11.164 Å, α = 90.55 °, β = 98.01 °, γ = 90.10 °
Ca ×1; neighbours 8 O at 2.46–2.56 Å
Ca ×1; neighbours 8 O at 2.48–2.53 Å
H ×1; neighbours 1 O at 0.98 Å
H ×1; neighbours 1 O at 0.99 Å
H ×1; neighbours 1 O at 0.98 Å
H ×1; neighbours 1 O at 1.00 Å
H ×1; neighbours 1 O at 0.97 Å
H ×1; neighbours 1 O at 1.00 Å
H ×1; neighbours 1 O at 0.97 Å
H ×1; neighbours 1 O at 1.00 Å
H ×1; neighbours 1 O at 0.97 Å
H ×1; neighbours 1 O at 1.00 Å
H ×1; neighbours 1 O at 0.97 Å
H ×1; neighbours 1 O at 1.00 Å
H ×1; neighbours 1 O at 0.98 Å
H ×1; neighbours 1 O at 1.00 Å
H ×1; neighbours 1 O at 0.98 Å
H ×1; neighbours 1 O at 1.00 Å
H ×1; neighbours 1 O at 0.97 Å
H ×1; neighbours 1 O at 1.00 Å
H ×1; neighbours 1 O at 1.00 Å
H ×1; neighbours 1 O at 0.98 Å
H ×1; neighbours 1 O at 0.98 Å
H ×1; neighbours 1 O at 1.00 Å
H ×1; neighbours 1 O at 1.00 Å
H ×1; neighbours 1 O at 0.98 Å
H ×1; neighbours 1 O at 0.98 Å
H ×1; neighbours 1 O at 1.00 Å
H ×1; neighbours 1 O at 0.97 Å
H ×1; neighbours 1 O at 1.00 Å
H ×1; neighbours 1 O at 1.00 Å
H ×1; neighbours 1 O at 0.98 Å
H ×1; neighbours 1 O at 0.97 Å
H ×1; neighbours 1 O at 1.01 Å
O ×1; neighbours 1 O at 1.49 Å
O ×1; neighbours 1 O at 1.49 Å
O ×1; neighbours 1 O at 1.49 Å
O ×1; neighbours 1 O at 1.49 Å
O ×1; neighbours 2 H at 0.98–0.99 Å, 1 Ca at 2.46 Å
O ×1; neighbours 2 H at 0.98–1.00 Å, 1 Ca at 2.46 Å
O ×1; neighbours 2 H at 0.97–1.00 Å, 1 Ca at 2.56 Å
O ×1; neighbours 2 H at 0.97–1.00 Å, 1 Ca at 2.50 Å
O ×1; neighbours 2 H at 0.97–1.00 Å, 1 Ca at 2.51 Å
O ×1; neighbours 2 H at 0.97–1.00 Å, 1 Ca at 2.52 Å
O ×1; neighbours 2 H at 0.98–1.00 Å, 1 Ca at 2.48 Å
O ×1; neighbours 2 H at 0.98–1.00 Å, 1 Ca at 2.52 Å
O ×1; neighbours 2 H at 0.97–1.00 Å, 1 Ca at 2.56 Å
O ×1; neighbours 2 H at 0.98–1.00 Å, 1 Ca at 2.52 Å
O ×1; neighbours 2 H at 0.98–1.00 Å, 1 Ca at 2.46 Å
O ×1; neighbours 2 H at 0.98–1.00 Å, 1 Ca at 2.51 Å
O ×1; neighbours 2 H at 0.98–1.00 Å, 1 Ca at 2.48 Å
O ×1; neighbours 2 H at 0.97–1.00 Å, 1 Ca at 2.50 Å
O ×1; neighbours 2 H at 0.98–1.00 Å, 1 Ca at 2.53 Å
O ×1; neighbours 2 H at 0.97–1.01 Å, 1 Ca at 2.49 Å
Volume 204.1 Å³ per formula unit, formation energy -33.22 eV per formula unit

CuY3SiS7
Space group P6_3 (No. 173), 24 atoms in the conventional cell
Cell: a = 9.829 Å, c = 5.616 Å
Y ×6; neighbours 8 S at 2.76–3.04 Å
Cu ×2; neighbours 3 S at 2.24 Å
Si ×2; neighbours 4 S at 2.09–2.13 Å
S ×6; neighbours 1 Cu at 2.24 Å, 4 Y at 2.76–3.04 Å
S ×6; neighbours 1 Si at 2.13 Å, 3 Y at 2.76–2.95 Å
S ×2; neighbours 1 Si at 2.09 Å, 3 Y at 2.94 Å
Volume 234.9 Å³ per formula unit, formation energy -21.87 eV per formula unit
Same arrangement of atoms: CuY3SiSe7, CuHo3GeS7, CuLa3SnSe7, AgCe3SiS7